# Relaxed crystal structures (computed, machine-learned potential, ±0.05 eV per atom)

### Zr3TiO8
Space group I-42m (No. 121), 24 atoms in the conventional cell
Cell: a = 5.020 Å, c = 10.364 Å
Zr ×4 at 0.5000 0.0000 0.2500; neighbours 8 O at 2.05–2.41 Å
Zr ×2 at 0.0000 0.0000 0.0000; neighbours 8 O at 2.18–2.20 Å
Ti ×2 at 0.5000 0.5000 0.0000; neighbours 8 O at 1.85–2.62 Å
O ×8 at 0.7082 0.7082 0.3448; neighbours 3 Zr at 2.05–2.18 Å, 1 Ti at 2.62 Å
O ×8 at 0.7218 0.7218 0.0937; neighbours 1 Ti at 1.85 Å, 3 Zr at 2.20–2.41 Å
Volume 130.6 Å³ per formula unit, formation energy -43.76 eV per formula unit

### Mg24Ho5
Space group I-43m (No. 217), 58 atoms in the conventional cell
Cell: a = 11.193 Å
Ho ×2 at 0.5000 0.5000 0.5000; neighbours 12 Mg at 3.45 Å, 4 Ho at 3.62 Å
Ho ×8 at 0.8134 0.8134 0.8134; neighbours 15 Mg at 3.21–3.63 Å, 1 Ho at 3.62 Å
Mg ×24 at 0.5325 0.8557 0.8557; neighbours 11 Mg at 2.95–3.41 Å, 2 Ho at 3.21–3.63 Å
Mg ×24 at 0.7806 0.5901 0.5901; neighbours 8 Mg at 2.85–3.41 Å, 4 Ho at 3.44–3.55 Å
Volume 701.2 Å³ per formula unit, formation energy -1.67 eV per formula unit